Polymorphs of Gd2W2O9 (calculated, ±8 kJ/mol)

A) Pbcn, 169.9 Å³ per formula unit, energy above the lowest 99.0 kJ/mol; a = 22.994 Å, b = 5.352 Å, c = 5.523 Å
   Gd: 7 O at 2.21–2.66 Å
   W: 6 O at 1.75–2.28 Å
   O: 0 to 2 W at 1.75–2.28 Å, 0 to 4 Gd at 2.21–2.66 Å

B) P-1, 160.7 Å³ per formula unit, energy above the lowest 30.1 kJ/mol; a = 6.717 Å, b = 7.027 Å, c = 7.275 Å, α = 70.8 °, β = 84.9 °, γ = 82.9 °
   Gd: 9 to 10 O at 2.34–3.26 Å
   W: 5 to 6 O at 1.79–2.18 Å
   O: 1 to 2 W at 1.79–2.18 Å, 1 to 3 Gd at 2.34–3.26 Å

C) P2_1/c, 158.4 Å³ per formula unit, energy above the lowest 0.0 kJ/mol; a = 7.550 Å, b = 9.658 Å, c = 9.128 Å, β = 107.8 °
   Gd: 9 O at 2.29–3.22 Å
   W: 6 O at 1.79–2.20 Å
   O: 1 to 2 W at 1.79–2.20 Å, 1 to 3 Gd at 2.29–3.22 Å

D) Cmc2_1, 160.4 Å³ per formula unit, energy above the lowest 85.6 kJ/mol; a = 15.314 Å, b = 11.691 Å, c = 7.165 Å
   Gd: 9 to 10 O at 2.08–3.15 Å
   W: 5 to 6 O at 1.78–2.06 Å
   O: 0 to 2 W at 1.78–2.06 Å, 0 to 3 Gd at 2.08–3.15 Å

---

Polymorphs of Gd2W3O12 (±11 kJ/mol)

a) Pba2, 289.0 Å³ per formula unit, relative energy 66.4 kJ/mol; a = 10.374 Å, b = 10.418 Å, c = 10.695 Å
   Gd: 7 O at 2.26–2.44 Å
   W: 4 O at 1.76–1.81 Å
   O: 1 W at 1.76–1.81 Å, 1 to 2 Gd at 2.26–2.44 Å
b) C2/c, 232.0 Å³ per formula unit, relative energy 0.0 kJ/mol; a = 7.635 Å, b = 11.357 Å, c = 11.341 Å, β = 109.3 °
   Gd: 8 O at 2.33–2.44 Å
   W: 4 to 5 O at 1.74–2.15 Å
   O: 1 to 2 W at 1.74–2.15 Å, 1 to 2 Gd at 2.33–2.44 Å
c) P2_1/c, 366.2 Å³ per formula unit, relative energy 107.0 kJ/mol; a = 10.133 Å, b = 10.237 Å, c = 17.369 Å, β = 125.6 °
   Gd: 6 O at 2.26–2.30 Å
   W: 4 O at 1.77 Å
   O: 1 W at 1.77 Å, 1 Gd at 2.26–2.30 Å

---

Polymorphs of Gd2Zr2O7 (±7 meV/atom)

A) Pmn2_1, 143.3 Å³ per formula unit, relative energy 58 meV/atom; a = 7.423 Å, b = 7.450 Å, c = 10.363 Å
   Gd: 7 to 9 O at 2.22–3.26 Å
   Zr: 6 to 7 O at 2.02–2.63 Å
   O: 1 to 3 Zr at 2.02–2.63 Å, 1 to 3 Gd at 2.22–3.26 Å
B) P2_1/c, 148.3 Å³ per formula unit, relative energy 108 meV/atom; a = 7.472 Å, b = 6.716 Å, c = 11.910 Å, β = 97.2 °
   Gd: 7 to 8 O at 2.19–3.25 Å
   Zr: 6 O at 1.98–2.30 Å
   O: 1 to 3 Zr at 1.98–2.30 Å, 1 to 3 Gd at 2.19–3.25 Å
C) Fd-3m, 145.6 Å³ per formula unit, relative energy 0 meV/atom; a = 10.521 Å
   Gd: 8 O at 2.28–2.52 Å
   Zr: 6 O at 2.08 Å
   O: 0 to 2 Zr at 2.08 Å, 2 to 4 Gd at 2.28–2.52 Å
D) Fd-3m, 140.5 Å³ per formula unit, relative energy 292 meV/atom; a = 10.398 Å
   Gd: 6 O at 2.26 Å
   Zr: 8 O at 2.24 Å
   O: 2 to 4 Zr at 2.24 Å, 0 to 2 Gd at 2.26 Å
E) P1, 145.3 Å³ per formula unit, relative energy 179 meV/atom; a = 6.651 Å, b = 6.863 Å, c = 11.226 Å, α = 76.3 °, β = 89.1 °, γ = 61.8 °
   Gd: 7 to 8 O at 2.20–3.12 Å
   Zr: 6 to 7 O at 1.99–2.98 Å
   O: 1 to 3 Gd at 2.20–3.12 Å, 1 to 3 Zr at 1.99–2.98 Å
F) Imma, 142.7 Å³ per formula unit, relative energy 197 meV/atom; a = 7.139 Å, b = 7.562 Å, c = 10.571 Å
   Gd: 6 to 8 O at 2.25–2.55 Å
   Zr: 6 to 8 O at 2.06–2.30 Å
   O: 2 Zr at 2.06–2.30 Å, 2 Gd at 2.25–2.55 Å